Crystal structures (calculated, from a machine-learned potential, ±0.05 eV/atom)

### Ta2NbPt
Space group Fm-3m (No. 225), 16 atoms in the conventional cell
Cell: a = 6.460 Å
Ta ×8 at 0.7500 0.2500 0.7500; neighbours 4 Nb at 2.80 Å, 4 Pt at 2.80 Å, 6 Ta at 3.23 Å
Nb ×4 at 0.0000 0.5000 0.5000; neighbours 8 Ta at 2.80 Å, 6 Pt at 3.23 Å
Pt ×4 at 0.0000 0.5000 0.0000; neighbours 8 Ta at 2.80 Å, 6 Nb at 3.23 Å
Volume 67.4 Å³ per formula unit, formation energy -0.310 eV/atom

### Ti2NbPt
Space group Fm-3m (No. 225), 16 atoms in the conventional cell
Cell: a = 6.326 Å
Ti ×8 at 0.7500 0.2500 0.2500; neighbours 4 Pt at 2.74 Å, 4 Nb at 2.74 Å, 6 Ti at 3.16 Å
Nb ×4 at 0.5000 0.5000 0.5000; neighbours 8 Ti at 2.74 Å, 6 Pt at 3.16 Å
Pt ×4 at 0.5000 0.5000 0.0000; neighbours 8 Ti at 2.74 Å, 6 Nb at 3.16 Å
Volume 63.3 Å³ per formula unit, formation energy -0.510 eV/atom

### NbPtTl
Space group F-43m (No. 216), 12 atoms in the conventional cell
Cell: a = 6.290 Å
Nb ×4 at 0.5000 0.5000 0.5000; neighbours 4 Tl at 2.72 Å, 6 Pt at 3.14 Å
Tl ×4 at 0.7500 0.7500 0.7500; neighbours 4 Nb at 2.72 Å, 4 Pt at 2.72 Å
Pt ×4 at 0.0000 0.5000 0.5000; neighbours 4 Tl at 2.72 Å, 6 Nb at 3.14 Å
Volume 62.2 Å³ per formula unit, formation energy 0.614 eV/atom

### Zr2NbPt
Space group Fm-3m (No. 225), 16 atoms in the conventional cell
Cell: a = 6.666 Å
Zr ×8 at 0.2500 0.2500 0.2500; neighbours 4 Pt at 2.89 Å, 4 Nb at 2.89 Å, 6 Zr at 3.33 Å
Nb ×4 at 0.0000 0.5000 0.0000; neighbours 8 Zr at 2.89 Å, 6 Pt at 3.33 Å
Pt ×4 at 0.0000 0.0000 0.0000; neighbours 8 Zr at 2.89 Å, 6 Nb at 3.33 Å
Volume 74.1 Å³ per formula unit, formation energy -0.459 eV/atom

### Rb3Nb
Space group I4/mmm (No. 139), 8 atoms in the conventional cell
Cell: a = 6.652 Å, c = 9.546 Å
Rb ×4 at 0.0000 0.5000 0.2500; neighbours 4 Nb at 4.09 Å, 10 Rb at 4.09–4.77 Å
Rb ×2 at 0.0000 0.0000 0.5000; neighbours 8 Rb at 4.09 Å, 6 Nb at 4.70–4.77 Å
Nb ×2 at 0.0000 0.0000 0.0000; neighbours 14 Rb at 4.09–4.77 Å
Volume 211.2 Å³ per formula unit, formation energy 1.278 eV/atom

### Rb3Nb
Space group P6_3/mmc (No. 194), 8 atoms in the conventional cell
Cell: a = 8.594 Å, c = 6.779 Å
Rb ×6 at 0.3564 0.1782 0.7500; neighbours 8 Rb at 4.00–4.59 Å, 4 Nb at 4.10–4.30 Å
Nb ×2 at 0.6667 0.3333 0.2500; neighbours 12 Rb at 4.10–4.30 Å
Volume 216.8 Å³ per formula unit, formation energy 1.286 eV/atom

* * *

NbW2Re
Space group Immm (No. 71), 8 atoms in the conventional cell
Cell: a = 3.166 Å, b = 4.479 Å, c = 8.993 Å
Nb ×2 at 0.5000 0.0000 0.0000
Re ×2 at 0.5000 0.0000 0.5000
W ×4 at 0.5000 0.5000 0.2481
Volume 63.8 Å³ per formula unit, formation energy -0.096 eV/atom

ZrNbRe2
Space group Imm2 (No. 44), 8 atoms in the conventional cell
Cell: a = 3.209 Å, b = 4.542 Å, c = 9.244 Å
Zr ×2 at 0.0000 0.0000 0.2531
Nb ×2 at 0.5000 0.0000 0.9921
Re ×2 at 0.5000 0.5000 0.2463
Re ×2 at 0.0000 0.5000 0.0085
Volume 67.4 Å³ per formula unit, formation energy -0.190 eV/atom

NbRh2
Space group P2/m (No. 10), 6 atoms in the conventional cell
Cell: a = 4.758 Å, b = 2.775 Å, c = 6.855 Å, β = 101.87 °
Nb ×2 at 0.7613 0.0000 0.3266
Rh ×2 at 0.2646 0.5000 0.3333
Rh ×1 at 0.5000 0.5000 0.0000
Rh ×1 at 0.0000 0.0000 0.0000
Volume 44.3 Å³ per formula unit, formation energy -0.362 eV/atom

Nb3Rh
Space group Pm-3n (No. 223), 8 atoms in the conventional cell
Cell: a = 5.124 Å
Nb ×6 at 0.7500 0.5000 0.0000
Rh ×2 at 0.5000 0.5000 0.5000
Volume 67.3 Å³ per formula unit, formation energy -0.298 eV/atom

NbRh
Space group Pmma (No. 51), 12 atoms in the conventional cell
Cell: a = 13.627 Å, b = 2.838 Å, c = 4.794 Å
Nb ×2 at 0.7500 0.5000 0.0499
Nb ×4 at 0.0843 0.5000 0.3282
Rh ×2 at 0.7500 0.0000 0.5380
Rh ×4 at 0.0829 0.0000 0.8268
Volume 30.9 Å³ per formula unit, formation energy -0.429 eV/atom

NbRh3
Space group P6_3/mmc (No. 194), 8 atoms in the conventional cell
Cell: a = 5.477 Å, c = 4.394 Å
Nb ×2 at 0.3333 0.6667 0.7500
Rh ×6 at 0.1644 0.3287 0.2500
Volume 57.1 Å³ per formula unit, formation energy -0.547 eV/atom

NbRh2
Space group Pm (No. 6), 6 atoms in the conventional cell
Cell: a = 4.735 Å, b = 2.807 Å, c = 6.919 Å, β = 104.99 °
Nb ×1 at 0.2657 0.5000 0.3473
Nb ×1 at 0.5224 0.5000 0.9849
Rh ×1 at 0.7563 0.0000 0.3291
Rh ×1 at 0.2119 0.0000 0.6680
Rh ×1 at 0.0187 0.0000 0.0067
Rh ×1 at 0.7251 0.5000 0.6640
Volume 44.4 Å³ per formula unit, formation energy -0.398 eV/atom

NbRh3
Space group P6_3/mmc (No. 194), 24 atoms in the conventional cell
Cell: a = 5.453 Å, c = 13.292 Å
Nb ×2 at 0.0000 0.0000 0.2500
Nb ×4 at 0.3333 0.6667 0.4118
Rh ×6 at 0.5036 0.4964 0.2500
Rh ×12 at 0.1660 0.3319 0.9173
Volume 57.0 Å³ per formula unit, formation energy -0.556 eV/atom